Crystal structure (calculated, machine-learned potential, ±0.7 kcal/mol per atom)

### CrBrO
Space group Pmmn (No. 59), 6 atoms in the conventional cell, origin choice 2
Cell: a = 3.275 Å, b = 3.853 Å, c = 8.166 Å
Cr ×2 at 0.2500 0.2500 0.0997
Br ×2 at 0.2500 0.7500 0.6757
O ×2 at 0.7500 0.2500 0.9506
Volume 51.5 Å³ per formula unit, formation energy -118 kcal/mol

* * *

Crystal structures (±0.07 eV per atom)

### LuMnIn
Space group P-6m2 (No. 187), 3 atoms in the conventional cell
Cell: a = 4.745 Å, c = 3.377 Å
Lu ×1 at 0.3333 0.6667 0.0000; neighbours 6 In at 3.22 Å, 6 Mn at 3.22 Å, 2 Lu at 3.38 Å
Mn ×1 at 0.6667 0.3333 0.5000; neighbours 3 In at 2.74 Å, 6 Lu at 3.22 Å, 2 Mn at 3.38 Å
In ×1 at 0.0000 0.0000 0.5000; neighbours 3 Mn at 2.74 Å, 6 Lu at 3.22 Å, 2 In at 3.38 Å
Volume 65.8 Å³ per formula unit, formation energy -0.82 eV per formula unit

---

### Cr7FeO12
Space group P1 (No. 1), 80 atoms in the conventional cell
Cell: a = 9.011 Å, b = 9.912 Å, c = 10.188 Å, α = 88.91 °, β = 82.78 °, γ = 84.99 °
Cr: neighbours 4 to 6 O at 1.67–2.44 Å, 0 to 1 Cr at 2.60 Å
Fe: neighbours 4 to 5 O at 1.84–2.31 Å
O: neighbours 1 to 4 Cr at 1.67–2.44 Å, 0 to 2 Fe at 1.84–2.31 Å
Volume 224.8 Å³ per formula unit, formation energy -38.14 eV per formula unit

---

### UCuSn
Space group P6_3mc (No. 186), 6 atoms in the conventional cell
Cell: a = 4.586 Å, c = 7.075 Å
U ×2 at 0.0000 0.0000 0.4867; neighbours 6 Cu at 2.99–3.41 Å, 6 Sn at 3.13–3.24 Å, 8 U at 3.54–4.59 Å
Cu ×2 at 0.3333 0.6667 0.7904; neighbours 4 Sn at 2.69–3.06 Å, 6 U at 2.99–3.41 Å
Sn ×2 at 0.3333 0.6667 0.2229; neighbours 4 Cu at 2.69–3.06 Å, 6 U at 3.13–3.24 Å
Volume 64.4 Å³ per formula unit, formation energy -0.77 eV per formula unit
Same arrangement of atoms: SmCuPb, YbZnSn, CeZnIn, CeCdTl

---

### WN6
Space group P1 (No. 1), 7 atoms in the conventional cell
Cell: a = 3.049 Å, b = 3.126 Å, c = 12.805 Å, α = 84.62 °, β = 83.75 °, γ = 60.88 °
W ×1 at 0.4645 0.2018 0.0002; neighbours 6 N at 1.85–2.45 Å
N ×1 at 0.6684 0.1989 0.6117; neighbours 1 N at 1.10 Å
N ×1 at 0.0757 0.6212 0.3866; neighbours 1 N at 1.10 Å
N ×1 at 0.1035 0.6512 0.3003; neighbours 1 N at 1.10 Å
N ×1 at 0.8440 0.3696 0.0817; neighbours 3 W at 1.91–2.45 Å
N ×1 at 0.6362 0.1673 0.6980; neighbours 1 N at 1.10 Å
N ×1 at 0.2076 0.7899 0.9217; neighbours 3 W at 1.85–2.17 Å
Volume 105.9 Å³ per formula unit, formation energy 0.93 eV per formula unit

---

### Bi28Mo2O47
Space group P1 (No. 1), 77 atoms in the conventional cell
Cell: a = 8.670 Å, b = 8.713 Å, c = 17.252 Å, α = 89.86 °, β = 89.89 °, γ = 89.94 °
Bi: neighbours 5 to 8 O at 2.07–2.92 Å
Mo: neighbours 3 to 4 O at 1.76–1.77 Å
O: neighbours 0 to 1 Mo at 1.76–1.77 Å, 1 to 4 Bi at 2.07–2.92 Å
Volume 1303.3 Å³ per formula unit, formation energy -95.77 eV per formula unit

---

### ZrTiTe4
Space group P2/m (No. 10), 6 atoms in the conventional cell
Cell: a = 6.567 Å, b = 3.834 Å, c = 6.649 Å, β = 90.03 °
Zr ×1 at 0.0000 0.5000 0.5000; neighbours 6 Te at 2.86 Å, 2 Zr at 3.83 Å, 4 Ti at 3.84 Å
Ti ×1 at 0.0000 0.0000 0.0000; neighbours 6 Te at 2.78–2.80 Å, 2 Ti at 3.83 Å, 4 Zr at 3.84 Å
Te ×2 at 0.7373 0.5000 0.1568; neighbours 2 Ti at 2.78 Å, 1 Zr at 2.86 Å
Te ×2 at 0.7284 0.0000 0.6756; neighbours 1 Ti at 2.80 Å, 2 Zr at 2.87 Å
Volume 167.4 Å³ per formula unit, formation energy -5.41 eV per formula unit